TbT2 (P6_3/mmc), T = Fe, Ru and Os (calculated, from a machine-learned potential, ±5 kJ/mol per atom)

- TbFe2: a 5.182 Å, c 8.452 Å, formation energy -12 kJ/mol
- TbRu2: a 5.247 Å, c 8.823 Å, formation energy -75 kJ/mol
- TbOs2: a 5.292 Å, c 8.804 Å, formation energy -76 kJ/mol

---

TbAgSn polymorphs (±7 meV/atom)

a) C2/m, 72.6 Å³ per formula unit, relative energy 320 meV/atom; a = 9.570 Å, b = 3.977 Å, c = 7.626 Å, β = 90.4 °
   Tb (0.059, 0.000, 0.731): 5 Ag at 3.09 Å, 5 Sn at 3.23–3.28 Å, 4 Tb at 3.69–4.27 Å
   Ag (0.351, 0.000, 0.559): 3 Ag at 2.91–2.99 Å, 1 Sn at 2.95 Å, 5 Tb at 3.09 Å
   Sn (0.148, 0.500, 0.055): 3 Sn at 2.91–2.95 Å, 1 Ag at 2.95 Å, 5 Tb at 3.23–3.28 Å

b) P-6m2, 68.4 Å³ per formula unit, relative energy 74 meV/atom; a = 4.717 Å, c = 3.551 Å
   Tb (0.667, 0.333, 0.500): 6 Sn at 3.25 Å, 6 Ag at 3.25 Å, 8 Tb at 3.55–4.72 Å
   Ag (0.000, 0.000, 0.000): 3 Sn at 2.72 Å, 6 Tb at 3.25 Å, 2 Ag at 3.55 Å
   Sn (0.333, 0.667, 0.000): 3 Ag at 2.72 Å, 6 Tb at 3.25 Å

c) P6_3mc, 69.3 Å³ per formula unit, relative energy 0 meV/atom; a = 4.670 Å, c = 7.339 Å
   Tb (0.000, 0.000, 0.729): 6 Ag at 3.05–3.51 Å, 6 Sn at 3.14–3.39 Å, 8 Tb at 3.67–4.67 Å
   Ag (0.667, 0.333, 0.535): 4 Sn at 2.77–3.03 Å, 6 Tb at 3.05–3.51 Å
   Sn (0.333, 0.667, 0.448): 4 Ag at 2.77–3.03 Å, 6 Tb at 3.14–3.39 Å

---

TbAl3 polymorphs (±3 kJ/mol)

A) R-3m, 76.1 Å³ per formula unit, relative energy 0.5 kJ/mol; a = 6.061 Å, c = 35.886 Å
   Tb (0.000, 0.000, 0.000): 12 Al at 3.03–3.05 Å, 8 Tb at 4.24–4.71 Å
   Tb (0.333, 0.667, 0.798): 12 Al at 3.01–3.03 Å, 7 Tb at 4.19–4.71 Å
   Tb (0.667, 0.333, 0.733): 12 Al at 2.97–3.03 Å, 6 Tb at 4.19–4.24 Å
   Al (0.833, 0.667, 0.667): 4 Al at 2.90 Å, 4 Tb at 2.97–3.03 Å
   Al (0.329, 0.165, 0.800): 6 Al at 2.94–3.00 Å, 4 Tb at 2.98–3.03 Å
   Al (0.698, 0.849, 0.733): 6 Al at 2.74–2.94 Å, 4 Tb at 3.02–3.05 Å
B) P6_3/mmc, 77.2 Å³ per formula unit, relative energy 1.3 kJ/mol; a = 6.226 Å, c = 4.602 Å
   Tb (0.333, 0.667, 0.750): 12 Al at 3.05–3.12 Å, 8 Tb at 4.27–4.60 Å
   Al (0.704, 0.852, 0.250): 6 Al at 2.76–2.80 Å, 4 Tb at 3.05–3.12 Å
C) R-3m, 76.6 Å³ per formula unit, relative energy 0.0 kJ/mol; a = 6.148 Å, c = 21.057 Å
   Tb (0.667, 0.333, 0.115): 12 Al at 3.00–3.08 Å, 7 Tb at 4.15–4.59 Å
   Tb (0.667, 0.333, 0.333): 12 Al at 3.04–3.07 Å, 8 Tb at 4.30–4.59 Å
   Al (0.482, 0.963, 0.223): 6 Al at 2.73–2.87 Å, 4 Tb at 3.00–3.08 Å
   Al (0.500, 0.000, 0.000): 4 Al at 2.87 Å, 4 Tb at 3.01–3.07 Å
D) Pm-3m, 75.9 Å³ per formula unit, relative energy 0.2 kJ/mol; a = 4.233 Å
   Tb (0.000, 0.000, 0.000): 12 Al at 2.99 Å, 6 Tb at 4.23 Å
   Al (0.500, 0.500, 0.000): 8 Al at 2.99 Å, 4 Tb at 2.99 Å